Crystal structures of RbMg14FeO16 (computed, ±7 meV/atom)

1) Pmmm, 318.8 Å³ per formula unit, relative energy 0 meV/atom; a = 4.377 Å, b = 8.496 Å, c = 8.573 Å
   Rb: 14 O at 2.19–3.73 Å
   Mg: 6 O at 1.88–2.22 Å
   Fe: 6 O at 1.84–2.19 Å
   O: 4 to 6 Mg at 1.88–2.22 Å, 0 to 2 Fe at 1.84–2.19 Å, 0 to 2 Rb at 2.19–3.73 Å

2) P4/mmm, 317.0 Å³ per formula unit, relative energy 12 meV/atom; a = 8.595 Å, c = 4.291 Å
   Rb: 14 O at 2.15–3.73 Å
   Mg: 6 O at 1.89–2.24 Å
   Fe: 6 O at 2.07–2.15 Å
   O: 0 to 2 Fe at 2.07–2.15 Å, 4 to 6 Mg at 1.89–2.24 Å, 0 to 2 Rb at 2.15–3.73 Å

---

Crystal structures of Rb3FeS3

1) Cmce, 209.7 Å³ per formula unit, energy above the lowest 0 meV/atom
   Rb: 6 S at 3.21–4.18 Å
   Rb: 6 S at 3.29–3.54 Å
   Fe: 4 S at 2.25–2.31 Å
   S: 1 Fe at 2.25 Å, 6 Rb at 3.23–3.50 Å
   S: 2 Fe at 2.31 Å, 6 Rb at 3.21–4.18 Å

2) P2_1/c, 207.2 Å³ per formula unit, energy above the lowest 1 meV/atom
   Rb: 6 S at 3.23–3.94 Å
   Rb: 6 S at 3.18–4.13 Å
   Rb: 7 S at 3.24–3.83 Å
   Fe: 4 S at 2.25–2.32 Å
   S: 2 Fe at 2.30–2.32 Å, 5 Rb at 3.23–4.13 Å
   S: 1 Fe at 2.25 Å, 7 Rb at 3.28–3.83 Å
   S: 1 Fe at 2.26 Å, 7 Rb at 3.18–3.94 Å

---

Crystal structures of RbFeO2 (±0.6 kcal/mol)

A) C2/c, 76.0 Å³ per formula unit, energy above the lowest 14.4 kcal/mol; a = 7.204 Å, b = 9.591 Å, c = 5.109 Å, β = 120.5 °
   Rb (0.500, 0.854, 0.750): 6 O at 2.86–3.19 Å
   Fe (0.500, 0.483, 0.750): 4 O at 1.88–1.90 Å, 2 Fe at 2.58 Å
   O (0.165, 0.096, 0.638): 2 Fe at 1.88–1.90 Å, 3 Rb at 2.86–3.19 Å

B) Pbca, 66.1 Å³ per formula unit, energy above the lowest 0.0 kcal/mol; a = 5.676 Å, b = 11.408 Å, c = 16.331 Å
   Rb (0.304, 0.238, 0.815): 9 O at 2.91–3.73 Å
   Rb (0.246, 0.514, 0.437): 8 O at 2.80–3.57 Å
   Fe (0.212, 0.739, 0.564): 4 O at 1.86 Å
   Fe (0.757, 0.494, 0.812): 4 O at 1.86 Å
   O (0.810, 0.159, 0.348): 2 Fe at 1.86 Å, 4 Rb at 2.91–3.35 Å
   O (0.053, 0.021, 0.780): 2 Fe at 1.86 Å, 4 Rb at 2.82–3.37 Å
   O (0.830, 0.903, 0.397): 2 Fe at 1.86 Å, 4 Rb at 2.80–3.57 Å
   O (0.916, 0.710, 0.518): 2 Fe at 1.86 Å, 5 Rb at 2.81–3.73 Å

C) Cmcm, 77.3 Å³ per formula unit, energy above the lowest 16.0 kcal/mol; a = 4.716 Å, b = 12.116 Å, c = 5.412 Å
   Rb (0.500, 0.804, 0.250): 6 O at 2.80–2.94 Å
   Fe (0.500, 0.503, 0.250): 4 O at 1.83–1.84 Å
   O (0.500, 0.602, 0.996): 2 Fe at 1.83–1.84 Å, 3 Rb at 2.80–2.94 Å

D) Pna2_1, 67.6 Å³ per formula unit, energy above the lowest 0.8 kcal/mol; a = 5.765 Å, b = 8.180 Å, c = 5.732 Å
   Rb (0.472, 0.877, 0.984): 8 O at 2.83–3.70 Å
   Fe (0.462, 0.375, 0.999): 4 O at 1.86 Å
   O (0.488, 0.444, 0.308): 2 Fe at 1.86 Å, 4 Rb at 2.83–3.66 Å
   O (0.339, 0.800, 0.449): 2 Fe at 1.86 Å, 4 Rb at 2.84–3.70 Å

E) P4_12_12, 68.1 Å³ per formula unit, energy above the lowest 1.0 kcal/mol; a = 5.766 Å, c = 8.190 Å
   Rb (0.228, 0.228, 0.500): 6 O at 2.84–3.20 Å
   Fe (0.211, 0.211, 0.000): 4 O at 1.86 Å
   O (0.094, 0.756, 0.428): 2 Fe at 1.86 Å, 3 Rb at 2.84–3.20 Å

F) Fd-3m, 75.4 Å³ per formula unit, energy above the lowest 9.6 kcal/mol; a = 8.449 Å; origin choice 2
   Rb (0.875, 0.875, 0.875): 12 O at 3.50 Å
   Fe (0.625, 0.125, 0.125): 4 O at 1.83 Å
   O (0.500, 0.000, 0.000): 2 Fe at 1.83 Å, 6 Rb at 3.50 Å

---

Crystal structures of Rb5FeO4 (±7 meV/atom)

1) Pbca, 215.2 Å³ per formula unit, relative energy 0 meV/atom
   Rb: 4 to 6 O at 2.72–3.75 Å
   Fe: 4 O at 1.90–1.92 Å
   O: 1 Fe at 1.90–1.92 Å, 5 to 7 Rb at 2.72–3.75 Å

2) Pmn2_1, 217.8 Å³ per formula unit, relative energy 23 meV/atom
   Rb: 4 to 6 O at 2.71–3.27 Å
   Fe: 4 O at 1.91–1.95 Å
   O: 1 Fe at 1.91–1.95 Å, 5 to 7 Rb at 2.71–3.27 Å

3) P2_1/c, 222.0 Å³ per formula unit, relative energy 51 meV/atom
   Rb: 5 O at 2.62–3.73 Å
   Fe: 4 O at 1.88–1.94 Å
   O: 1 Fe at 1.88–1.94 Å, 6 to 7 Rb at 2.62–3.73 Å

4) P2_1/c, 217.0 Å³ per formula unit, relative energy 2 meV/atom
   Rb: 4 to 6 O at 2.70–3.71 Å
   Fe: 4 O at 1.90–1.92 Å
   O: 1 Fe at 1.90–1.92 Å, 5 to 7 Rb at 2.70–3.71 Å

---

Crystal structures of Rb4FeO4 (±1.4 kcal/mol)

1) P2_1/c, 179.5 Å³ per formula unit, relative energy 0.0 kcal/mol
   Rb: 5 to 8 O at 2.69–3.71 Å
   Fe: 4 O at 1.77–1.83 Å
   O: 1 Fe at 1.77–1.83 Å, 5 to 7 Rb at 2.69–3.71 Å

2) P-1, 185.0 Å³ per formula unit, relative energy 0.6 kcal/mol
   Rb: 4 to 6 O at 2.72–3.67 Å
   Fe: 4 O at 1.80 Å
   O: 1 Fe at 1.80 Å, 5 to 6 Rb at 2.72–3.67 Å

---

Relaxed crystal structures (±1.2 kcal/mol per atom)

### Rb9Fe7P10O40
Space group P2_1/c (No. 14), 132 atoms in the conventional cell
Cell: a = 13.371 Å, b = 16.424 Å, c = 9.793 Å, β = 110.41 °
Rb ×4; neighbours 11 O at 2.74–3.65 Å
Rb ×4; neighbours 9 O at 2.78–3.74 Å
Rb ×4; neighbours 10 O at 2.94–3.72 Å
Rb ×2; neighbours 8 O at 2.84–3.26 Å
Rb ×4; neighbours 11 O at 2.86–3.64 Å
Fe ×2; neighbours 6 O at 1.98–2.01 Å
Fe ×4; neighbours 6 O at 1.92–2.10 Å
Fe ×4; neighbours 5 O at 1.87–2.17 Å
Fe ×4; neighbours 5 O at 1.87–2.03 Å
P ×4; neighbours 4 O at 1.53–1.55 Å
P ×4; neighbours 4 O at 1.49–1.58 Å
P ×4; neighbours 4 O at 1.52–1.55 Å
P ×4; neighbours 4 O at 1.52–1.56 Å
P ×4; neighbours 4 O at 1.49–1.57 Å
O ×4; neighbours 1 P at 1.55 Å, 2 Fe at 2.09–2.17 Å, 1 Rb at 3.37 Å
O ×4; neighbours 1 P at 1.53 Å, 1 Fe at 2.10 Å, 2 Rb at 2.79–3.09 Å
O ×4; neighbours 1 P at 1.55 Å, 1 Fe at 1.97 Å, 2 Rb at 3.09–3.41 Å
O ×4; neighbours 1 P at 1.53 Å, 1 Fe at 2.09 Å, 2 Rb at 2.85–2.93 Å
O ×4; neighbours 1 P at 1.53 Å, 1 Fe at 1.98 Å, 3 Rb at 2.99–3.52 Å
O ×4; neighbours 1 P at 1.49 Å, 3 Rb at 2.74–2.84 Å
O ×4; neighbours 1 P at 1.56 Å, 1 Fe at 1.93 Å, 2 Rb at 3.00–3.06 Å
O ×4; neighbours 1 P at 1.58 Å, 1 Fe at 1.87 Å, 3 Rb at 3.03–3.74 Å
O ×4; neighbours 1 P at 1.52 Å, 1 Fe at 1.96 Å, 2 Rb at 2.97–3.16 Å
O ×4; neighbours 1 P at 1.52 Å, 1 Fe at 2.00 Å, 2 Rb at 2.86–3.07 Å
O ×4; neighbours 1 P at 1.54 Å, 1 Fe at 1.91 Å, 2 Rb at 3.30–3.72 Å
O ×4; neighbours 1 P at 1.55 Å, 1 Fe at 1.89 Å, 2 Rb at 3.22–3.64 Å
O ×4; neighbours 1 P at 1.52 Å, 1 Fe at 2.01 Å, 3 Rb at 3.09–3.65 Å
O ×4; neighbours 1 P at 1.53 Å, 1 Fe at 1.94 Å, 3 Rb at 3.37–3.61 Å
O ×4; neighbours 1 P at 1.55 Å, 1 Fe at 2.02 Å, 2 Rb at 2.92–3.08 Å
O ×4; neighbours 1 P at 1.56 Å, 1 Fe at 2.03 Å, 3 Rb at 2.95–3.19 Å
O ×4; neighbours 1 P at 1.49 Å, 3 Rb at 2.83–2.97 Å
O ×4; neighbours 1 P at 1.53 Å, 1 Fe at 1.92 Å, 1 Rb at 2.94 Å
O ×4; neighbours 1 P at 1.56 Å, 1 Fe at 1.93 Å, 2 Rb at 3.00–3.33 Å
O ×4; neighbours 1 P at 1.57 Å, 1 Fe at 1.87 Å, 2 Rb at 3.26–3.64 Å
Volume 1007.8 Å³ per formula unit, formation energy -3618 kcal/mol

---

### CaPb3Se4
Space group Cmmm (No. 65), 16 atoms in the conventional cell
Cell: a = 8.585 Å, b = 12.119 Å, c = 4.276 Å
Ca ×2; neighbours 6 Se at 2.97 Å
Pb ×4; neighbours 6 Se at 3.03 Å
Pb ×2; neighbours 6 Se at 3.08 Å
Se ×4; neighbours 1 Ca at 2.97 Å, 5 Pb at 3.03–3.09 Å
Se ×4; neighbours 2 Ca at 2.98 Å, 4 Pb at 3.03–3.08 Å
Volume 222.4 Å³ per formula unit, formation energy -172 kcal/mol

---

### TbRhGe
Space group Pnma (No. 62), 12 atoms in the conventional cell
Cell: a = 6.937 Å, b = 4.287 Å, c = 7.456 Å
Tb ×4; neighbours 6 Rh at 2.99–3.35 Å, 6 Ge at 2.99–3.40 Å, 6 Tb at 3.57–4.29 Å
Ge ×4; neighbours 4 Rh at 2.53–2.62 Å, 6 Tb at 2.99–3.40 Å
Rh ×4; neighbours 4 Ge at 2.53–2.62 Å, 6 Tb at 2.99–3.35 Å, 2 Rh at 3.19 Å
Volume 55.4 Å³ per formula unit, formation energy -71 kcal/mol

---

Crystal structures of Rb8MgFe2O8 (±7 meV/atom)

a) P1, 395.8 Å³ per formula unit, relative energy 7 meV/atom; a = 6.851 Å, b = 6.976 Å, c = 9.775 Å, α = 74.0 °, β = 75.7 °, γ = 62.9 °
   Rb: 4 to 6 O at 2.67–3.57 Å
   Mg: 4 O at 1.89–2.11 Å
   Fe: 4 O at 1.81–1.99 Å
   O: 1 Fe at 1.81–1.99 Å, 4 to 6 Rb at 2.67–3.57 Å, 0 to 1 Mg at 1.89–2.11 Å

b) P1, 372.0 Å³ per formula unit, relative energy 31 meV/atom; a = 6.388 Å, b = 6.472 Å, c = 10.095 Å, α = 84.2 °, β = 74.9 °, γ = 67.4 °
   Rb: 4 to 7 O at 2.60–3.70 Å
   Mg: 4 O at 2.03–2.14 Å
   Fe: 4 O at 1.84–2.03 Å
   O: 1 Fe at 1.84–2.03 Å, 4 to 6 Rb at 2.60–3.70 Å, 0 to 1 Mg at 2.03–2.14 Å

c) P-1, 378.9 Å³ per formula unit, relative energy 0 meV/atom; a = 6.350 Å, b = 7.094 Å, c = 9.907 Å, α = 69.7 °, β = 82.1 °, γ = 64.9 °
   Rb: 4 to 6 O at 2.69–3.41 Å
   Mg: 4 O at 2.01–2.08 Å
   Fe: 4 O at 1.88–1.93 Å
   O: 1 Fe at 1.88–1.93 Å, 0 to 1 Mg at 2.01–2.08 Å, 4 to 6 Rb at 2.69–3.41 Å

---

Crystal structures of RbMg6Fe

A) P1, 204.4 Å³ per formula unit, relative energy 0 meV/atom; a = 3.116 Å, b = 7.363 Å, c = 9.374 Å, α = 103.3 °, β = 90.3 °, γ = 102.0 °
   Rb (0.610, 0.702, 0.410): 2 Rb at 3.12 Å, 12 Mg at 3.60–4.41 Å
   Mg (0.295, 0.387, 0.020): 2 Fe at 2.74 Å, 7 Mg at 3.04–3.32 Å, 1 Rb at 3.85 Å
   Mg (0.411, 0.619, 0.770): 9 Mg at 3.05–3.18 Å, 2 Rb at 3.60–4.41 Å
   Mg (0.191, 0.170, 0.295): 2 Fe at 2.72 Å, 6 Mg at 3.12–3.32 Å, 3 Rb at 3.75–4.28 Å
   Mg (0.000, 0.779, 0.054): 2 Fe at 2.71 Å, 8 Mg at 3.05–3.22 Å, 2 Rb at 3.69–4.04 Å
   Mg (0.731, 0.252, 0.606): 8 Mg at 3.12–3.24 Å, 2 Rb at 3.98–4.22 Å
   Mg (0.112, 0.005, 0.796): 2 Fe at 2.78–2.80 Å, 8 Mg at 3.04–3.22 Å, 2 Rb at 3.91–4.27 Å
   Fe (0.650, 0.085, 0.049): 8 Mg at 2.71–2.80 Å, 2 Fe at 3.12 Å
B) Pmc2_1, 206.9 Å³ per formula unit, relative energy 14 meV/atom; a = 4.919 Å, b = 3.155 Å, c = 26.664 Å
   Rb (0.500, 0.241, 0.220): 4 Rb at 3.15–4.92 Å, 9 Mg at 3.78–4.15 Å
   Mg (0.000, 0.238, 0.999): 2 Fe at 2.86 Å, 10 Mg at 2.97–3.36 Å
   Mg (0.000, 0.736, 0.110): 8 Mg at 3.04–3.36 Å, 4 Rb at 4.14 Å
   Mg (0.000, 0.755, 0.322): 2 Fe at 2.80–2.82 Å, 4 Mg at 2.97–3.15 Å, 4 Rb at 3.98–4.01 Å
   Mg (0.500, 0.768, 0.384): 6 Mg at 2.93–3.15 Å, 4 Fe at 2.99–3.00 Å
   Mg (0.500, 0.267, 0.477): 10 Mg at 2.93–3.15 Å, 2 Fe at 3.05 Å
   Mg (0.500, 0.236, 0.078): 10 Mg at 3.04–3.24 Å, 1 Rb at 3.78 Å
   Fe (0.000, 0.262, 0.409): 10 Mg at 2.80–3.05 Å, 2 Fe at 3.15 Å

---

Rb2ZGaF6 in Fm-3m (No. 225): Z = Li, K and Cs (±0.7 kcal/mol per atom)

| compound | a (Å) | volume per formula unit (Å³) | Z–F distance (Å) | formation energy (kcal/mol) |
| --- | --- | --- | --- | --- |
| Rb2LiGaF6 | 8.101 | 132.9 | 2.15 | -718 |
| Rb2KGaF6 | 8.732 | 166.4 | 2.48 | -713 |
| Rb2CsGaF6 | 9.217 | 195.7 | 2.73 | -693 |